Crystal structures (calculated, machine-learned potential, ±0.03 eV/atom)

ZnSbAs2SeO7
Space group I4_1/a (No. 88), 192 atoms in the conventional cell, origin choice 2
Cell: a = 18.366 Å, c = 9.711 Å
Zn ×16 at 0.8478 0.4889 0.5791; neighbours 4 O at 1.89–2.10 Å
Sb ×16 at 0.1696 0.4256 0.9571; neighbours 4 O at 1.97–2.44 Å
As ×16 at 0.6476 0.8380 0.8729; neighbours 3 O at 1.70–1.92 Å
As ×16 at 0.9224 0.6643 0.3144; neighbours 3 O at 1.77–1.81 Å
Se ×16 at 0.9905 0.4825 0.2636; neighbours 2 O at 1.67–1.81 Å
O ×16 at 0.8910 0.8987 0.3165; neighbours 2 As at 1.80–1.92 Å, 1 Zn at 2.10 Å
O ×16 at 0.9902 0.1622 0.5508; neighbours 2 As at 1.77–1.81 Å
O ×16 at 0.2926 0.6518 0.3338; neighbours 1 Zn at 1.96 Å, 1 Sb at 1.98 Å
O ×16 at 0.1656 0.9243 0.6802; neighbours 1 As at 1.70 Å, 1 Zn at 1.89 Å
O ×16 at 0.6877 0.8153 0.5924; neighbours 1 Se at 1.67 Å, 1 Sb at 2.44 Å
O ×16 at 0.2003 0.4845 0.7841; neighbours 2 Sb at 1.97–2.08 Å, 1 Zn at 2.00 Å
O ×16 at 0.2602 0.6949 0.8830; neighbours 1 As at 1.80 Å, 1 Se at 1.81 Å
Volume 204.7 Å³ per formula unit, formation energy -1.192 eV/atom

ScAsO3
Space group R3m (No. 160), 15 atoms in the conventional cell
Cell: a = 5.909 Å, c = 11.906 Å
Sc ×3 at 0.6667 0.3333 0.6063; neighbours 3 O at 1.91 Å
As ×3 at 0.6667 0.3333 0.8430; neighbours 3 O at 1.71 Å
O ×9 at 0.5157 0.4843 0.9055; neighbours 1 As at 1.71 Å, 1 Sc at 1.91 Å
Volume 119.9 Å³ per formula unit, formation energy -2.306 eV/atom

ScAsO5
Space group P-1 (No. 2), 14 atoms in the conventional cell
Cell: a = 5.441 Å, b = 5.691 Å, c = 6.688 Å, α = 98.62 °, β = 92.96 °, γ = 107.51 °
Sc ×2 at 0.6124 0.7390 0.2059; neighbours 6 O at 1.98–2.39 Å
As ×2 at 0.7762 0.8603 0.7392; neighbours 4 O at 1.66–1.71 Å
O ×2 at 0.6201 0.6465 0.8810; neighbours 1 As at 1.71 Å, 2 Sc at 2.15 Å
O ×2 at 0.6720 0.1098 0.7842; neighbours 1 As at 1.67 Å, 1 Sc at 1.98 Å
O ×2 at 0.7019 0.7258 0.4961; neighbours 1 As at 1.66 Å, 1 Sc at 1.99 Å
O ×2 at 0.0943 0.9473 0.8016; neighbours 1 As at 1.66 Å, 1 Sc at 2.01 Å
O ×2 at 0.9427 0.5484 0.2535; neighbours 1 Sc at 2.39 Å
Volume 97.1 Å³ per formula unit, formation energy -1.847 eV/atom

ScAs2O2
Space group P1 (No. 1), 20 atoms in the conventional cell
Cell: a = 6.932 Å, b = 7.386 Å, c = 7.743 Å, α = 105.09 °, β = 105.76 °, γ = 112.98 °
Sc ×1 at 0.0875 0.8666 0.3486; neighbours 3 O at 1.96–2.06 Å, 2 As at 2.72–3.05 Å
Sc ×1 at 0.6000 0.9166 0.7101; neighbours 5 O at 2.05–2.33 Å, 1 As at 3.00 Å
Sc ×1 at 0.1131 0.8525 0.7647; neighbours 5 O at 2.08–2.19 Å, 1 As at 2.75 Å
Sc ×1 at 0.2027 0.3101 0.2211; neighbours 4 O at 2.04–2.29 Å, 2 As at 2.69–3.45 Å
As ×1 at 0.2165 0.4507 0.6262; neighbours 1 O at 1.80 Å, 2 As at 2.42–2.51 Å
As ×1 at 0.8634 0.3981 0.3687; neighbours 1 O at 1.81 Å, 2 As at 2.51 Å
As ×1 at 0.6952 0.9115 0.1095; neighbours 1 O at 1.88 Å, 2 As at 2.42 Å
As ×1 at 0.4448 0.2895 0.0052; neighbours 1 O at 2.01 Å, 2 As at 2.44–2.74 Å, 1 Sc at 2.69 Å
As ×1 at 0.0711 0.2095 0.7757; neighbours 1 O at 1.82 Å, 2 As at 2.42–2.44 Å, 1 Sc at 2.75 Å
As ×1 at 0.7447 0.6158 0.9456; neighbours 1 O at 1.86 Å, 2 As at 2.42–2.74 Å
As ×1 at 0.4228 0.8214 0.2574; neighbours 1 O at 1.82 Å, 2 As at 2.43–2.53 Å, 1 Sc at 2.72 Å
As ×1 at 0.5923 0.2056 0.5014; neighbours 2 As at 2.52 Å, 3 Sc at 3.00–3.45 Å
O ×1 at 0.3327 0.7238 0.7967; neighbours 1 As at 1.80 Å, 2 Sc at 2.08–2.24 Å
O ×1 at 0.8987 0.6669 0.4528; neighbours 1 As at 1.81 Å, 2 Sc at 2.06–2.16 Å
O ×1 at 0.9930 0.0853 0.3157; neighbours 1 As at 1.88 Å, 2 Sc at 2.01–2.18 Å
O ×1 at 0.2304 0.0612 0.0617; neighbours 1 As at 2.01 Å, 2 Sc at 2.04–2.12 Å
O ×1 at 0.9376 0.2320 0.9463; neighbours 1 As at 1.82 Å, 2 Sc at 2.16–2.33 Å
O ×1 at 0.7840 0.7473 0.7740; neighbours 1 As at 1.86 Å, 2 Sc at 2.13–2.16 Å
O ×1 at 0.4443 0.6723 0.4085; neighbours 1 As at 1.82 Å, 2 Sc at 2.19–2.29 Å
O ×1 at 0.3252 0.9633 0.6101; neighbours 3 Sc at 1.96–2.19 Å
Volume 80.0 Å³ per formula unit, formation energy -1.614 eV/atom

Crystal structures (±3 kJ/mol per atom)

### ScAsO4
Space group I4_1/amd (No. 141), 24 atoms in the conventional cell, origin choice 2
Cell: a = 6.699 Å, c = 6.090 Å
Sc ×4 at 0.0000 0.2500 0.8750; neighbours 8 O at 2.14–2.30 Å
As ×4 at 0.0000 0.7500 0.6250; neighbours 4 O at 1.68 Å
O ×16 at 0.0000 0.9367 0.8082; neighbours 1 As at 1.68 Å, 2 Sc at 2.14–2.30 Å
Volume 68.3 Å³ per formula unit, formation energy -1521 kJ/mol

---

### Si2As2O7
Space group P-1 (No. 2), 44 atoms in the conventional cell
Cell: a = 7.080 Å, b = 7.098 Å, c = 12.970 Å, α = 80.94 °, β = 89.14 °, γ = 87.09 °
Si ×2 at 0.3363 0.7495 0.6151; neighbours 4 O at 1.61–1.63 Å
Si ×2 at 0.8088 0.0277 0.1314; neighbours 4 O at 1.62 Å
Si ×2 at 0.2182 0.6406 0.4026; neighbours 4 O at 1.60–1.63 Å
Si ×2 at 0.3366 0.5984 0.1913; neighbours 4 O at 1.60–1.63 Å
As ×2 at 0.7400 0.9918 0.8977; neighbours 3 O at 1.75–1.79 Å
As ×2 at 0.7946 0.7532 0.6655; neighbours 3 O at 1.76–1.78 Å
As ×2 at 0.2407 0.5503 0.8394; neighbours 3 O at 1.75–1.79 Å
As ×2 at 0.7921 0.8173 0.3662; neighbours 3 O at 1.77 Å
O ×2 at 0.0237 0.0923 0.1130; neighbours 1 Si at 1.62 Å, 1 As at 1.76 Å
O ×2 at 0.3153 0.7830 0.8483; neighbours 1 Si at 1.62 Å, 1 As at 1.78 Å
O ×2 at 0.7961 0.0578 0.3884; neighbours 1 Si at 1.61 Å, 1 As at 1.78 Å
O ×2 at 0.5509 0.7934 0.6393; neighbours 1 Si at 1.61 Å, 1 As at 1.76 Å
O ×2 at 0.0413 0.7907 0.3770; neighbours 1 Si at 1.61 Å, 1 As at 1.77 Å
O ×2 at 0.7224 0.9436 0.0339; neighbours 1 Si at 1.62 Å, 1 As at 1.75 Å
O ×2 at 0.2497 0.5813 0.7002; neighbours 1 Si at 1.63 Å, 1 As at 1.79 Å
O ×2 at 0.3294 0.6780 0.5034; neighbours 2 Si at 1.60 Å
O ×2 at 0.2142 0.7603 0.1142; neighbours 1 Si at 1.62 Å, 1 As at 1.79 Å
O ×2 at 0.7861 0.8563 0.2284; neighbours 1 Si at 1.62 Å, 1 As at 1.77 Å
O ×2 at 0.4645 0.4369 0.8650; neighbours 1 Si at 1.60 Å, 1 As at 1.75 Å
O ×2 at 0.7817 0.5947 0.7858; neighbours 1 Si at 1.63 Å, 1 As at 1.78 Å
O ×2 at 0.3640 0.6696 0.3035; neighbours 2 Si at 1.63 Å
O ×2 at 0.8467 0.5797 0.5824; neighbours 1 Si at 1.63 Å, 1 As at 1.78 Å
Volume 160.7 Å³ per formula unit, formation energy -2447 kJ/mol